# Mixtures of solids and their lowest-energy products at 0 K (calculated, machine-learned potential)

GeS2 + Eu2S3 -> EuS2 + EuGeS3   -0.24 ± 0.18 eV
OsO2 + Fe2O3: no products of lower energy found
PrCl3 + PdCl2: no products of lower energy found
TiF4 + Ir: no products of lower energy found

---

# Median bond lengths in relaxed crystals

Ge(IV)–S: neighbours 4; average length, median 2.21 Å; average length, middle 80% 2.19–2.22 Å; crystals 64; example GeS2.